Crystal structures (calculated, from a machine-learned potential, ±5 kJ/mol per atom)

MoCo
Space group Pm-3m (No. 221), 2 atoms in the conventional cell
Cell: a = 2.992 Å
Co ×1; neighbours 8 Mo at 2.59 Å, 6 Co at 2.99 Å
Mo ×1; neighbours 8 Co at 2.59 Å, 6 Mo at 2.99 Å
Volume 26.8 Å³ per formula unit, formation energy 47 kJ/mol

MoCo3
Space group P-6m2 (No. 187), 4 atoms in the conventional cell
Cell: a = 2.607 Å, c = 8.231 Å
Co ×1; neighbours 12 Co at 2.46–2.61 Å
Co ×2; neighbours 9 Co at 2.46–2.61 Å, 3 Mo at 2.64 Å
Mo ×1; neighbours 6 Mo at 2.61 Å, 6 Co at 2.64 Å
Volume 48.5 Å³ per formula unit, formation energy 71 kJ/mol

MoCo3
Space group P6_3/mmc (No. 194), 8 atoms in the conventional cell
Cell: a = 5.090 Å, c = 4.082 Å
Co ×6; neighbours 8 Co at 2.47–2.62 Å, 4 Mo at 2.54 Å
Mo ×2; neighbours 12 Co at 2.54 Å, 6 Mo at 3.58 Å
Volume 45.8 Å³ per formula unit, formation energy -12 kJ/mol

MoCo
Space group P-6m2 (No. 187), 2 atoms in the conventional cell
Cell: a = 2.682 Å, c = 4.231 Å
Co ×1; neighbours 6 Mo at 2.62 Å, 6 Co at 2.68 Å
Mo ×1; neighbours 6 Co at 2.62 Å, 6 Mo at 2.68 Å
Volume 26.3 Å³ per formula unit, formation energy 42 kJ/mol

Mo3Co
Space group Fm-3m (No. 225), 16 atoms in the conventional cell
Cell: a = 6.150 Å
Co ×4; neighbours 14 Mo at 2.66–3.08 Å
Mo ×8; neighbours 10 Mo at 2.66–3.08 Å, 4 Co at 2.66 Å
Mo ×4; neighbours 8 Mo at 2.66 Å, 6 Co at 3.08 Å
Volume 58.2 Å³ per formula unit, formation energy 72 kJ/mol

CoMoN3
Space group P-1 (No. 2), 20 atoms in the conventional cell
Cell: a = 5.109 Å, b = 6.055 Å, c = 7.997 Å, α = 89.91 °, β = 84.46 °, γ = 70.37 °
Co ×2; neighbours 4 N at 1.72–1.94 Å, 1 Co at 2.47 Å
Co ×2; neighbours 5 N at 1.87–2.03 Å
Mo ×2; neighbours 6 N at 1.77–2.34 Å
Mo ×2; neighbours 5 N at 1.81–2.33 Å
N ×2; neighbours 2 Co at 1.72–1.94 Å, 1 Mo at 1.98 Å
N ×2; neighbours 3 Mo at 1.81–2.34 Å
N ×2; neighbours 2 Mo at 1.77–2.28 Å, 1 Co at 2.03 Å
N ×2; neighbours 3 Co at 1.84–1.90 Å, 1 Mo at 2.00 Å
N ×2; neighbours 2 Mo at 1.84–1.99 Å, 1 Co at 1.89 Å
N ×2; neighbours 2 Mo at 1.91–2.33 Å, 2 Co at 1.94–1.96 Å
Volume 58.0 Å³ per formula unit, formation energy 204 kJ/mol